Crystal structures (calculated, from a machine-learned potential, ±0.03 eV/atom)

NaMnCPO7
Space group P1 (No. 1), 44 atoms in the conventional cell
Cell: a = 7.626 Å, b = 7.963 Å, c = 10.242 Å, α = 103.79 °, β = 109.16 °, γ = 101.24 °
Na ×1 at 0.9552 0.0634 0.2279; neighbours 7 O at 2.24–2.77 Å
Na ×1 at 0.3224 0.7034 0.2152; neighbours 5 O at 2.24–2.91 Å
Na ×1 at 0.5392 0.4457 0.7754; neighbours 7 O at 2.24–2.72 Å
Na ×1 at 0.0392 0.9513 0.7744; neighbours 7 O at 2.24–2.71 Å
Mn ×1 at 0.4087 0.1739 0.3474; neighbours 6 O at 1.88–1.93 Å, 1 C at 2.34 Å
Mn ×1 at 0.9014 0.6674 0.3451; neighbours 6 O at 1.87–1.93 Å, 1 C at 2.34 Å
Mn ×1 at 0.0876 0.3340 0.6548; neighbours 6 O at 1.86–1.91 Å, 1 C at 2.34 Å
Mn ×1 at 0.5841 0.8312 0.6519; neighbours 6 O at 1.85–1.93 Å, 1 C at 2.34 Å
P ×1 at 0.2339 0.4847 0.4361; neighbours 4 O at 1.52–1.54 Å
P ×1 at 0.7399 0.9871 0.4382; neighbours 4 O at 1.52–1.54 Å
P ×1 at 0.2555 0.0149 0.5619; neighbours 4 O at 1.52–1.55 Å
P ×1 at 0.7574 0.5177 0.5631; neighbours 4 O at 1.52–1.55 Å
C ×1 at 0.3523 0.1095 0.0998; neighbours 3 O at 1.21–1.34 Å, 1 Mn at 2.34 Å
C ×1 at 0.8505 0.6063 0.0979; neighbours 3 O at 1.21–1.33 Å, 1 Mn at 2.34 Å
C ×1 at 0.1497 0.4015 0.9041; neighbours 3 O at 1.21–1.33 Å, 1 Mn at 2.34 Å
C ×1 at 0.6451 0.8964 0.9009; neighbours 3 O at 1.21–1.33 Å, 1 Mn at 2.34 Å
O ×1 at 0.6777 0.9268 0.0294; neighbours 1 C at 1.21 Å, 1 Na at 2.24 Å
O ×1 at 0.1794 0.4391 0.0325; neighbours 1 C at 1.21 Å, 1 Na at 2.24 Å
O ×1 at 0.7343 0.5280 0.1506; neighbours 1 C at 1.31 Å, 1 Mn at 1.88 Å
O ×1 at 0.2383 0.0247 0.1538; neighbours 1 C at 1.34 Å, 1 Mn at 1.90 Å, 2 Na at 2.56–2.91 Å
O ×1 at 0.5058 0.2278 0.2110; neighbours 1 C at 1.32 Å, 1 Mn at 1.88 Å
O ×1 at 0.0072 0.7248 0.2101; neighbours 1 C at 1.33 Å, 1 Mn at 1.91 Å, 2 Na at 2.43–2.77 Å
O ×1 at 0.0270 0.4890 0.3587; neighbours 1 P at 1.53 Å, 1 Mn at 1.87 Å
O ×1 at 0.2583 0.3343 0.3230; neighbours 1 P at 1.54 Å, 1 Mn at 1.88 Å, 1 Na at 2.55 Å
O ×1 at 0.5320 0.9911 0.3603; neighbours 1 P at 1.53 Å, 1 Mn at 1.89 Å, 1 Na at 2.32 Å
O ×1 at 0.7707 0.8447 0.3235; neighbours 1 P at 1.54 Å, 1 Mn at 1.89 Å, 1 Na at 2.59 Å
O ×1 at 0.2337 0.0630 0.4232; neighbours 1 P at 1.52 Å, 1 Mn at 1.93 Å, 1 Na at 2.39 Å
O ×1 at 0.8905 0.1681 0.4755; neighbours 1 P at 1.53 Å, 1 Mn at 1.91 Å, 1 Na at 2.71 Å
O ×1 at 0.3857 0.6646 0.4701; neighbours 1 P at 1.54 Å, 1 Mn at 1.93 Å, 1 Na at 2.60 Å
O ×1 at 0.7361 0.5690 0.4265; neighbours 1 P at 1.52 Å, 1 Mn at 1.87 Å
O ×1 at 0.2599 0.4387 0.5762; neighbours 1 P at 1.52 Å, 1 Mn at 1.91 Å, 1 Na at 2.40 Å
O ×1 at 0.1014 0.8368 0.5264; neighbours 1 P at 1.53 Å, 1 Mn at 1.93 Å, 1 Na at 2.71 Å
O ×1 at 0.6026 0.3385 0.5262; neighbours 1 P at 1.54 Å, 1 Mn at 1.89 Å, 1 Na at 2.72 Å
O ×1 at 0.7602 0.9355 0.5750; neighbours 1 P at 1.52 Å, 1 Mn at 1.92 Å, 1 Na at 2.37 Å
O ×1 at 0.4624 0.0104 0.6391; neighbours 1 P at 1.53 Å, 1 Mn at 1.85 Å
O ×1 at 0.2292 0.1635 0.6757; neighbours 1 P at 1.55 Å, 1 Mn at 1.90 Å, 2 Na at 2.61–2.63 Å
O ×1 at 0.9628 0.5118 0.6433; neighbours 1 P at 1.53 Å, 1 Mn at 1.86 Å
O ×1 at 0.7258 0.6623 0.6766; neighbours 1 P at 1.55 Å, 1 Mn at 1.90 Å, 2 Na at 2.62–2.68 Å
O ×1 at 0.9977 0.2755 0.7948; neighbours 1 C at 1.33 Å, 1 Mn at 1.89 Å, 1 Na at 2.63 Å
O ×1 at 0.4902 0.7757 0.7906; neighbours 1 C at 1.33 Å, 1 Mn at 1.89 Å, 1 Na at 2.70 Å
O ×1 at 0.2624 0.4792 0.8472; neighbours 1 C at 1.32 Å, 1 Mn at 1.89 Å, 1 Na at 2.49 Å
O ×1 at 0.7585 0.9754 0.8452; neighbours 1 C at 1.32 Å, 1 Mn at 1.90 Å, 1 Na at 2.50 Å
O ×1 at 0.3186 0.0816 0.9714; neighbours 1 C at 1.21 Å, 1 Na at 2.24 Å
O ×1 at 0.8217 0.5793 0.9701; neighbours 1 C at 1.21 Å, 1 Na at 2.24 Å
Volume 136.2 Å³ per formula unit, formation energy -2.018 eV/atom

---

MoW3Se2S6
Space group P3m1 (No. 156), 12 atoms in the conventional cell
Cell: a = 3.180 Å, c = 33.430 Å
Mo ×1 at 0.3333 0.6667 0.4660; neighbours 6 S at 2.40 Å
W ×1 at 0.3333 0.6667 0.0987; neighbours 6 S at 2.41 Å
W ×1 at 0.6667 0.3333 0.2831; neighbours 6 S at 2.41 Å
W ×1 at 0.6667 0.3333 0.6552; neighbours 6 Se at 2.51 Å
Se ×1 at 0.3333 0.6667 0.7062; neighbours 3 W at 2.51 Å
Se ×1 at 0.3333 0.6667 0.6041; neighbours 3 W at 2.51 Å
S ×1 at 0.3333 0.6667 0.3297; neighbours 3 W at 2.41 Å
S ×1 at 0.6667 0.3333 0.0521; neighbours 3 W at 2.41 Å
S ×1 at 0.6667 0.3333 0.4195; neighbours 3 Mo at 2.40 Å
S ×1 at 0.6667 0.3333 0.1454; neighbours 3 W at 2.41 Å
S ×1 at 0.6667 0.3333 0.5124; neighbours 3 Mo at 2.40 Å
S ×1 at 0.3333 0.6667 0.2364; neighbours 3 W at 2.41 Å
Volume 292.8 Å³ per formula unit, formation energy -0.818 eV/atom